## Crystal structures (calculated, ±0.07 eV per atom)

### Li2SnBO4
Space group P2_1/c (No. 14), 32 atoms in the conventional cell
Cell: a = 7.494 Å, b = 4.983 Å, c = 9.941 Å, β = 98.64 °
Li ×4 at 0.0872 0.1577 0.7963; neighbours 4 O at 1.88–2.40 Å
Li ×4 at 0.1951 0.3204 0.5760; neighbours 4 O at 1.87–2.13 Å
Sn ×4 at 0.4940 0.3751 0.8784; neighbours 4 O at 1.96–2.27 Å, 1 Sn at 2.71 Å
B ×4 at 0.1662 0.6913 0.9391; neighbours 3 O at 1.34–1.41 Å
O ×4 at 0.0299 0.8212 0.8631; neighbours 1 B at 1.34 Å, 3 Li at 1.87 Å
O ×4 at 0.2044 0.4228 0.9169; neighbours 1 B at 1.39 Å, 2 Li at 1.91–2.00 Å, 1 Sn at 2.27 Å
O ×4 at 0.2787 0.6682 0.5426; neighbours 1 B at 1.41 Å, 1 Li at 1.89 Å, 1 Sn at 2.04 Å
O ×4 at 0.3825 0.1381 0.7314; neighbours 2 Sn at 1.96–2.02 Å, 2 Li at 2.13–2.40 Å
Volume 91.8 Å³ per formula unit, formation energy -17.78 eV per formula unit

### UCuGe
Space group P-6m2 (No. 187), 3 atoms in the conventional cell
Cell: a = 4.120 Å, c = 3.899 Å
U ×1 at 0.6667 0.3333 0.5000; neighbours 6 Ge at 3.08 Å, 6 Cu at 3.08 Å, 8 U at 3.90–4.12 Å
Cu ×1 at 0.0000 0.0000 0.0000; neighbours 3 Ge at 2.38 Å, 6 U at 3.08 Å
Ge ×1 at 0.3333 0.6667 0.0000; neighbours 3 Cu at 2.38 Å, 6 U at 3.08 Å
Volume 57.3 Å³ per formula unit, formation energy -1.07 eV per formula unit
Same arrangement of atoms: SrPtSb, DyCuGe, TmNiAs, LiSrP

### CdCN3Cl2O
Space group P1 (No. 1), 32 atoms in the conventional cell
Cell: a = 6.806 Å, b = 7.030 Å, c = 14.677 Å, α = 84.75 °, β = 85.86 °, γ = 88.17 °
Cd ×1 at 0.8591 0.0238 0.9713; neighbours 1 N at 2.19 Å, 3 Cl at 2.46–2.53 Å
Cd ×1 at 0.1472 0.9213 0.4569; neighbours 1 N at 2.18 Å, 3 Cl at 2.45–2.53 Å
Cd ×1 at 0.3245 0.4168 0.4496; neighbours 1 N at 2.18 Å, 3 Cl at 2.44–2.50 Å
Cd ×1 at 0.6944 0.5177 0.9487; neighbours 1 N at 2.34 Å, 4 Cl at 2.51–2.59 Å
C ×1 at 0.2103 0.9154 0.8275; neighbours 1 O at 1.16 Å, 1 N at 1.23 Å
C ×1 at 0.7972 0.1845 0.3747; neighbours 1 O at 1.17 Å, 1 N at 1.22 Å
C ×1 at 0.7125 0.6907 0.3849; neighbours 1 O at 1.18 Å, 1 N at 1.21 Å
C ×1 at 0.2628 0.4308 0.8595; neighbours 1 O at 1.17 Å, 1 N at 1.23 Å
N ×1 at 0.3769 0.1703 0.1338; neighbours 1 N at 1.10 Å
N ×1 at 0.5999 0.6766 0.6263; neighbours 1 N at 1.10 Å
N ×1 at 0.8301 0.2150 0.6495; neighbours 1 N at 1.10 Å
N ×1 at 0.1781 0.6764 0.1329; neighbours 1 N at 1.10 Å
N ×1 at 0.4528 0.2901 0.0945; neighbours 1 N at 1.10 Å
N ×1 at 0.5098 0.5786 0.6733; neighbours 1 N at 1.10 Å
N ×1 at 0.9044 0.0802 0.6329; neighbours 1 N at 1.10 Å
N ×1 at 0.1027 0.8100 0.1088; neighbours 1 N at 1.10 Å
N ×1 at 0.0992 0.8757 0.8959; neighbours 1 C at 1.23 Å, 1 Cd at 2.19 Å
N ×1 at 0.9425 0.1558 0.4186; neighbours 1 C at 1.22 Å, 1 Cd at 2.18 Å
N ×1 at 0.5560 0.6214 0.4115; neighbours 1 C at 1.21 Å, 1 Cd at 2.18 Å
N ×1 at 0.3742 0.5217 0.9002; neighbours 1 C at 1.23 Å, 1 Cd at 2.34 Å
Cl ×1 at 0.6397 0.2188 0.8638; neighbours 2 Cd at 2.53–2.59 Å
Cl ×1 at 0.3588 0.8385 0.3167; neighbours 1 Cd at 2.53 Å
Cl ×1 at 0.1512 0.3544 0.3121; neighbours 1 Cd at 2.49 Å
Cl ×1 at 0.8584 0.7228 0.8143; neighbours 1 Cd at 2.55 Å
Cl ×1 at 0.9410 0.3160 0.0407; neighbours 2 Cd at 2.47–2.54 Å
Cl ×1 at 0.0944 0.6136 0.5460; neighbours 2 Cd at 2.45–2.50 Å
Cl ×1 at 0.3884 0.1080 0.5341; neighbours 2 Cd at 2.44–2.53 Å
Cl ×1 at 0.6394 0.7822 0.0522; neighbours 2 Cd at 2.46–2.51 Å
O ×1 at 0.3216 0.9469 0.7643; neighbours 1 C at 1.16 Å
O ×1 at 0.6554 0.2176 0.3350; neighbours 1 C at 1.17 Å
O ×1 at 0.8640 0.7606 0.3599; neighbours 1 C at 1.18 Å
O ×1 at 0.1533 0.3475 0.8212; neighbours 1 C at 1.17 Å
Volume 174.3 Å³ per formula unit, formation energy -2.84 eV per formula unit

### EuAgGa3
Space group I-4m2 (No. 119), 10 atoms in the conventional cell
Cell: a = 4.309 Å, c = 10.881 Å
Eu ×2 at 0.0000 0.5000 0.2500; neighbours 12 Ga at 3.29–3.47 Å, 4 Ag at 3.47 Å, 4 Eu at 4.31 Å
Ga ×4 at 0.5000 0.0000 0.3641; neighbours 3 Ga at 2.48–2.61 Å, 2 Ag at 2.61 Å, 4 Eu at 3.29 Å
Ga ×2 at 0.0000 0.0000 0.5000; neighbours 4 Ga at 2.61 Å, 4 Ag at 3.05 Å, 4 Eu at 3.47 Å
Ag ×2 at 0.5000 0.5000 0.5000; neighbours 8 Ga at 2.61–3.05 Å, 4 Eu at 3.47 Å
Volume 101.0 Å³ per formula unit, formation energy -2.27 eV per formula unit
Same arrangement of atoms: NdPtGa3, SmCuGa3, TbNiGa3, SmPdGa3

### ZnIn2Te4
Space group I-4 (No. 82), 14 atoms in the conventional cell
Cell: a = 6.103 Å, c = 12.272 Å
Zn ×2 at 0.5000 0.0000 0.7500; neighbours 4 Te at 2.66 Å
In ×2 at 0.5000 0.0000 0.2500; neighbours 4 Te at 2.78 Å
In ×2 at 0.5000 0.5000 0.5000; neighbours 4 Te at 2.79 Å
Te ×8 at 0.7682 0.7867 0.6163; neighbours 1 Zn at 2.66 Å, 2 In at 2.78 Å
Volume 228.5 Å³ per formula unit, formation energy -3.37 eV per formula unit
Same arrangement of atoms: HgGa2Te4, HgIn2Se4, ZnAl2Te4, Co2MoS4

### MoFeAs2
Space group Pmc2_1 (No. 26), 8 atoms in the conventional cell
Cell: a = 3.314 Å, b = 6.225 Å, c = 5.810 Å
Fe ×2 at 0.0000 0.4396 0.5077; neighbours 6 As at 2.40–2.52 Å, 2 Mo at 2.89 Å, 4 Fe at 3.00–3.31 Å
Mo ×2 at 0.5000 0.0593 0.4951; neighbours 6 As at 2.49–2.68 Å, 2 Fe at 2.89 Å, 4 Mo at 3.00–3.31 Å
As ×2 at 0.5000 0.6664 0.3071; neighbours 4 Fe at 2.47–2.49 Å, 2 Mo at 2.49–2.68 Å
As ×2 at 0.0000 0.8065 0.6900; neighbours 2 Fe at 2.40–2.52 Å, 4 Mo at 2.55–2.57 Å
Volume 59.9 Å³ per formula unit, formation energy -0.89 eV per formula unit

---

## Crystal structures (±1.2 kcal/mol per atom)

Mg14BSn
Space group P-6m2 (No. 187), 16 atoms in the conventional cell
Cell: a = 6.250 Å, c = 10.031 Å
Mg ×3 at 0.0024 0.5012 0.0000; neighbours 10 Mg at 3.09–3.22 Å, 2 Sn at 3.12 Å
Mg ×3 at 0.9928 0.4964 0.5000; neighbours 10 Mg at 2.99–3.19 Å
Mg ×6 at 0.1624 0.8376 0.2653; neighbours 10 Mg at 2.99–3.22 Å, 1 Sn at 3.19 Å
Mg ×2 at 0.6667 0.3333 0.2486; neighbours 12 Mg at 3.08–3.13 Å
Sn ×1 at 0.0000 0.0000 0.0000; neighbours 12 Mg at 3.12–3.19 Å
B ×1 at 0.0000 0.0000 0.5000
Volume 339.3 Å³ per formula unit, formation energy 56 kcal/mol
Same arrangement of atoms: Mg14CoB

---

CsNd2Ag3Te5
Space group Cmcm (No. 63), 44 atoms in the conventional cell
Cell: a = 4.578 Å, b = 16.087 Å, c = 18.614 Å
Cs ×4 at 0.5000 0.4413 0.7500; neighbours 8 Te at 3.77–3.83 Å, 7 Ag at 4.18–4.72 Å, 2 Cs at 4.58 Å, 6 Nd at 4.95–5.48 Å
Nd ×8 at 0.5000 0.3097 0.4064; neighbours 6 Te at 3.09–3.19 Å, 5 Ag at 3.65–3.78 Å, 4 Nd at 4.58 Å, 3 Cs at 4.95–5.48 Å
Ag ×4 at 0.5000 0.1590 0.7500; neighbours 4 Te at 2.77–2.90 Å, 4 Nd at 3.74 Å, 3 Cs at 4.18–4.54 Å
Ag ×8 at 0.0000 0.4135 0.9704; neighbours 4 Te at 2.81–2.89 Å, 1 Ag at 2.99 Å, 3 Nd at 3.65–3.78 Å, 2 Cs at 4.72 Å
Te ×8 at 0.0000 0.4408 0.3798; neighbours 3 Ag at 2.82–2.90 Å, 2 Nd at 3.15 Å, 2 Cs at 3.83 Å
Te ×8 at 0.5000 0.3260 0.9264; neighbours 2 Ag at 2.81 Å, 3 Nd at 3.12–3.19 Å, 1 Cs at 3.77 Å
Te ×4 at 0.0000 0.2555 0.7500; neighbours 2 Ag at 2.77 Å, 2 Nd at 3.09 Å, 2 Cs at 3.77 Å
Volume 342.7 Å³ per formula unit, formation energy -274 kcal/mol

---

VP2O7
Space group C2 (No. 5), 20 atoms in the conventional cell
Cell: a = 6.444 Å, b = 7.737 Å, c = 4.472 Å, β = 101.23 °
V ×2 at 0.5000 0.6157 0.5000; neighbours 6 O at 1.85–1.95 Å
P ×4 at 0.7041 0.9629 0.9164; neighbours 4 O at 1.50–1.59 Å
O ×2 at 0.5000 0.0509 0.0000; neighbours 2 P at 1.59 Å
O ×4 at 0.8639 0.9424 0.2090; neighbours 1 P at 1.51 Å, 1 V at 1.95 Å
O ×4 at 0.2271 0.0927 0.3057; neighbours 1 P at 1.54 Å, 1 V at 1.85 Å
O ×4 at 0.3579 0.7921 0.2338; neighbours 1 P at 1.50 Å, 1 V at 1.92 Å
Volume 109.3 Å³ per formula unit, formation energy -565 kcal/mol

---

Rb2LiInF6
Space group Fm-3m (No. 225), 40 atoms in the conventional cell
Cell: a = 8.318 Å
Rb ×8 at 0.2500 0.7500 0.2500; neighbours 12 F at 2.94 Å
Li ×4 at 0.5000 0.5000 0.0000; neighbours 6 F at 2.09 Å
In ×4 at 0.0000 0.5000 0.0000; neighbours 6 F at 2.07 Å
F ×24 at 0.0000 0.0000 0.7484; neighbours 1 In at 2.07 Å, 1 Li at 2.09 Å, 4 Rb at 2.94 Å
Volume 143.9 Å³ per formula unit, formation energy -696 kcal/mol
Same arrangement of atoms: Sr2FeBiO6, Rb2KEuCl6, Rb2NaGdCl6, Cs2KCeCl6

---

ZnCrO2
Space group C2/m (No. 12), 32 atoms in the conventional cell
Cell: a = 16.161 Å, b = 2.910 Å, c = 11.493 Å, β = 134.28 °
Zn ×4 at 0.6682 0.5000 0.2478; neighbours 5 O at 1.98–2.15 Å
Zn ×4 at 0.9195 0.5000 0.1045; neighbours 4 O at 1.91–2.02 Å
Cr ×4 at 0.3870 0.5000 0.5735; neighbours 5 O at 1.96–2.46 Å
Cr ×4 at 0.8090 0.5000 0.2027; neighbours 5 O at 2.06–2.22 Å
O ×4 at 0.6610 0.0000 0.5766; neighbours 3 Cr at 1.96–2.22 Å, 1 Zn at 1.98 Å
O ×4 at 0.5991 0.5000 0.7938; neighbours 2 Zn at 2.02 Å, 3 Cr at 2.06–2.46 Å
O ×4 at 0.4102 0.0000 0.7317; neighbours 3 Zn at 1.97–2.05 Å, 2 Cr at 2.15 Å
O ×4 at 0.6842 0.0000 0.1268; neighbours 3 Zn at 1.91–2.15 Å, 2 Cr at 2.12 Å
Volume 48.4 Å³ per formula unit, formation energy -150 kcal/mol

---

Na2CoO3
Space group C2/m (No. 12), 24 atoms in the conventional cell
Cell: a = 5.262 Å, b = 11.062 Å, c = 6.128 Å, β = 97.38 °
Na ×8 at 0.3146 0.1591 0.6941; neighbours 5 O at 2.24–2.93 Å
Co ×4 at 0.8477 0.0000 0.8167; neighbours 4 O at 1.74–1.88 Å, 1 Co at 2.59 Å
O ×8 at 0.7595 0.1372 0.6893; neighbours 1 Co at 1.74 Å, 4 Na at 2.27–2.93 Å
O ×4 at 0.2065 0.0000 0.8886; neighbours 2 Co at 1.86–1.88 Å, 2 Na at 2.24 Å
Volume 88.4 Å³ per formula unit, formation energy -184 kcal/mol

---

Sn5P6O25
Space group R-3 (No. 148), 108 atoms in the conventional cell
Cell: a = 8.317 Å, c = 26.200 Å
Sn ×6 at 0.3333 0.6667 0.8401; neighbours 6 O at 1.99–2.04 Å
Sn ×6 at 0.6667 0.3333 0.7621; neighbours 4 O at 1.87–1.93 Å
Sn ×3 at 0.0000 0.0000 0.0000; neighbours 6 O at 2.01 Å
P ×18 at 0.0276 0.2948 0.9104; neighbours 4 O at 1.51–1.57 Å
O ×18 at 0.7716 0.8570 0.9569; neighbours 1 P at 1.51 Å, 1 Sn at 2.01 Å
O ×18 at 0.9118 0.1404 0.8719; neighbours 1 P at 1.54 Å, 1 Sn at 2.04 Å
O ×18 at 0.9012 0.3724 0.9297; neighbours 1 P at 1.57 Å, 1 Sn at 1.93 Å
O ×18 at 0.5531 0.7537 0.8857; neighbours 1 P at 1.51 Å, 1 Sn at 1.99 Å
O ×3 at 0.6667 0.3333 0.8333; neighbours 2 Sn at 1.87 Å
Volume 523.1 Å³ per formula unit, formation energy -1861 kcal/mol
Same arrangement of atoms: Ge5P6O25, Si5P6O25

---

Ca2P2O7
Space group P2_1/c (No. 14), 44 atoms in the conventional cell
Cell: a = 5.299 Å, b = 8.474 Å, c = 13.654 Å, β = 112.65 °
Ca ×4 at 0.6476 0.6130 0.9094; neighbours 8 O at 2.24–2.68 Å
Ca ×4 at 0.9768 0.8127 0.7344; neighbours 8 O at 2.32–2.81 Å
P ×4 at 0.5915 0.4873 0.3196; neighbours 4 O at 1.50–1.60 Å
P ×4 at 0.7050 0.2345 0.4729; neighbours 4 O at 1.50–1.59 Å
O ×4 at 0.6849 0.6559 0.3370; neighbours 1 P at 1.50 Å, 2 Ca at 2.24–2.47 Å
O ×4 at 0.7470 0.4009 0.2635; neighbours 1 P at 1.51 Å, 3 Ca at 2.32–2.81 Å
O ×4 at 0.2850 0.4666 0.2585; neighbours 1 P at 1.52 Å, 3 Ca at 2.42–2.76 Å
O ×4 at 0.7614 0.2381 0.5895; neighbours 1 P at 1.50 Å, 2 Ca at 2.35–2.42 Å
O ×4 at 0.6677 0.0865 0.9353; neighbours 2 P at 1.59 Å
O ×4 at 0.9289 0.3417 0.9456; neighbours 1 P at 1.52 Å, 3 Ca at 2.38–2.70 Å
O ×4 at 0.4365 0.3553 0.9161; neighbours 1 P at 1.53 Å, 3 Ca at 2.38–2.60 Å
Volume 141.5 Å³ per formula unit, formation energy -793 kcal/mol

---

## Crystal structure (±0.03 eV/atom)

Na2SnBPO7
Space group P2_1/m (No. 11), 24 atoms in the conventional cell
Cell: a = 5.271 Å, b = 6.585 Å, c = 9.759 Å, β = 95.29 °
Na ×4 at 0.7482 0.4961 0.3325; neighbours 4 O at 2.16–2.77 Å
Sn ×2 at 0.2826 0.2500 0.1471; neighbours 6 O at 2.01–2.07 Å
B ×2 at 0.2232 0.2500 0.3987; neighbours 3 O at 1.31–1.43 Å
P ×2 at 0.2432 0.7500 0.0654; neighbours 4 O at 1.53–1.55 Å
O ×2 at 0.8195 0.7500 0.4713; neighbours 1 B at 1.31 Å, 2 Na at 2.16 Å
O ×2 at 0.4597 0.2500 0.3414; neighbours 1 B at 1.41 Å, 1 Sn at 2.03 Å, 2 Na at 2.23 Å
O ×2 at 0.0267 0.2500 0.2870; neighbours 1 B at 1.43 Å, 1 Sn at 2.01 Å, 2 Na at 2.26 Å
O ×4 at 0.3187 0.9366 0.1526; neighbours 1 P at 1.53 Å, 1 Sn at 2.07 Å, 1 Na at 2.77 Å
O ×2 at 0.6250 0.2500 0.0677; neighbours 1 P at 1.53 Å, 1 Sn at 2.03 Å
O ×2 at 0.9507 0.7500 0.0289; neighbours 1 P at 1.55 Å, 1 Sn at 2.02 Å
Volume 168.7 Å³ per formula unit, formation energy -2.334 eV/atom